Crystal structures of CuEuO3 (computed, ±7 meV/atom)

a) Pm-3m, 53.1 Å³ per formula unit, energy above the lowest 91 meV/atom; a = 3.759 Å
   Eu (0.500, 0.500, 0.500): 12 O at 2.66 Å
   Cu (0.000, 0.000, 0.000): 6 O at 1.88 Å
   O (0.500, 0.000, 0.000): 2 Cu at 1.88 Å, 4 Eu at 2.66 Å

b) C2/c, 66.6 Å³ per formula unit, energy above the lowest 0 meV/atom; a = 14.396 Å, b = 6.450 Å, c = 6.243 Å, β = 113.1 °
   Eu (0.313, 0.648, 0.300): 8 O at 2.29–3.22 Å
   Cu (0.088, 0.425, 0.499): 4 O at 1.82–1.84 Å
   O (0.201, 0.439, 0.003): 1 Cu at 1.84 Å, 4 Eu at 2.29–3.22 Å
   O (0.033, 0.676, 0.519): 2 Cu at 1.82 Å, 1 Eu at 2.35 Å
   O (0.347, 0.676, 0.969): 1 Cu at 1.83 Å, 3 Eu at 2.31–2.52 Å